# Relaxed crystal structures (calculated, machine-learned potential, ±0.03 eV per atom)

### Fe3P2O8
Space group P2_1/c (No. 14), 156 atoms in the conventional cell
Cell: a = 8.715 Å, b = 9.894 Å, c = 21.213 Å, β = 105.46 °
Fe ×4 at 0.3758 0.5911 0.4393; neighbours 6 O at 2.01–2.40 Å
Fe ×4 at 0.2912 0.1045 0.3960; neighbours 5 O at 2.06–2.17 Å
Fe ×4 at 0.0020 0.2863 0.0425; neighbours 5 O at 1.96–2.14 Å
Fe ×4 at 0.9729 0.8815 0.0840; neighbours 5 O at 2.04–2.11 Å
Fe ×4 at 0.0817 0.9191 0.2828; neighbours 5 O at 2.03–2.15 Å
Fe ×4 at 0.7057 0.3840 0.7440; neighbours 6 O at 2.05–2.54 Å
Fe ×4 at 0.6886 0.7983 0.7965; neighbours 6 O at 2.07–2.33 Å
Fe ×4 at 0.6216 0.2157 0.8573; neighbours 5 O at 2.06–2.17 Å
Fe ×4 at 0.6500 0.6263 0.9262; neighbours 5 O at 1.99–2.25 Å
P ×4 at 0.2780 0.3696 0.3269; neighbours 4 O at 1.53–1.55 Å
P ×4 at 0.3722 0.8499 0.4996; neighbours 4 O at 1.52–1.55 Å
P ×4 at 0.0740 0.5739 0.1055; neighbours 4 O at 1.53 Å
P ×4 at 0.9809 0.1432 0.1699; neighbours 4 O at 1.53–1.55 Å
P ×4 at 0.7424 0.9464 0.9399; neighbours 4 O at 1.52–1.56 Å
P ×4 at 0.5631 0.0666 0.7158; neighbours 4 O at 1.53 Å
O ×4 at 0.3264 0.9704 0.3270; neighbours 1 P at 1.53 Å, 2 Fe at 2.06–2.15 Å
O ×4 at 0.3300 0.9993 0.4839; neighbours 1 P at 1.54 Å, 2 Fe at 2.08–2.25 Å
O ×4 at 0.1632 0.4315 0.2662; neighbours 1 P at 1.53 Å, 2 Fe at 2.11–2.19 Å
O ×4 at 0.0713 0.2564 0.1461; neighbours 1 P at 1.53 Å, 2 Fe at 2.14–2.19 Å
O ×4 at 0.1095 0.0590 0.2170; neighbours 1 P at 1.53 Å, 2 Fe at 2.03–2.33 Å
O ×4 at 0.1932 0.2960 0.3728; neighbours 1 P at 1.55 Å, 2 Fe at 2.08 Å
O ×4 at 0.9994 0.6827 0.0554; neighbours 1 P at 1.53 Å, 2 Fe at 2.09 Å
O ×4 at 0.1329 0.7134 0.2950; neighbours 1 P at 1.55 Å, 2 Fe at 2.05–2.08 Å
O ×4 at 0.2284 0.7563 0.4819; neighbours 1 P at 1.52 Å, 2 Fe at 1.96–2.40 Å
O ×4 at 0.8671 0.5435 0.9301; neighbours 1 P at 1.54 Å, 2 Fe at 2.03 Å
O ×4 at 0.8985 0.8899 0.9842; neighbours 1 P at 1.54 Å, 2 Fe at 2.04–2.09 Å
O ×4 at 0.7843 0.3633 0.8440; neighbours 1 P at 1.53 Å, 2 Fe at 2.06–2.11 Å
O ×4 at 0.1148 0.5594 0.3878; neighbours 1 P at 1.53 Å, 2 Fe at 2.07–2.27 Å
O ×4 at 0.9445 0.5255 0.1370; neighbours 1 P at 1.53 Å, 2 Fe at 2.06–2.13 Å
O ×4 at 0.7842 0.0724 0.9036; neighbours 1 P at 1.56 Å, 2 Fe at 2.06–2.11 Å
O ×4 at 0.6097 0.5182 0.6386; neighbours 1 P at 1.53 Å, 2 Fe at 2.01–2.54 Å
O ×4 at 0.5232 0.2100 0.5424; neighbours 1 P at 1.55 Å, 2 Fe at 1.99–2.15 Å
O ×4 at 0.6212 0.7392 0.6949; neighbours 1 P at 1.54 Å, 2 Fe at 2.12–2.16 Å
O ×4 at 0.6452 0.1781 0.7630; neighbours 1 P at 1.53 Å, 2 Fe at 2.10–2.17 Å
O ×4 at 0.6688 0.8348 0.8916; neighbours 1 P at 1.53 Å, 2 Fe at 2.10–2.21 Å
O ×4 at 0.4592 0.8375 0.5729; neighbours 1 P at 1.54 Å, 2 Fe at 2.17 Å
O ×4 at 0.5959 0.6196 0.8271; neighbours 1 P at 1.53 Å, 2 Fe at 2.03–2.12 Å
O ×4 at 0.5231 0.9453 0.7546; neighbours 1 P at 1.55 Å, 2 Fe at 2.07–2.09 Å
O ×4 at 0.3741 0.4825 0.5204; neighbours 1 P at 1.52 Å, 2 Fe at 2.03–2.24 Å
Volume 146.9 Å³ per formula unit, formation energy -27.81 eV per formula unit

### Fe4P6O21
Space group P2_1/c (No. 14), 124 atoms in the conventional cell
Cell: a = 7.378 Å, b = 21.288 Å, c = 12.029 Å, β = 127.64 °
Fe ×4 at 0.2101 0.7485 0.2712; neighbours 6 O at 1.88–2.23 Å
Fe ×4 at 0.7275 0.4998 0.7671; neighbours 6 O at 1.89–2.25 Å
Fe ×4 at 0.3055 0.5076 0.7529; neighbours 6 O at 1.89–2.15 Å
Fe ×4 at 0.8230 0.7598 0.7924; neighbours 6 O at 1.86–2.25 Å
P ×4 at 0.2269 0.5621 0.9733; neighbours 4 O at 1.49–1.56 Å
P ×4 at 0.2870 0.7009 0.0521; neighbours 4 O at 1.49–1.55 Å
P ×4 at 0.5817 0.8588 0.3429; neighbours 4 O at 1.51–1.60 Å
P ×4 at 0.0958 0.3898 0.8337; neighbours 4 O at 1.51–1.59 Å
P ×4 at 0.2206 0.0462 0.9703; neighbours 4 O at 1.50–1.57 Å
P ×4 at 0.2698 0.3146 0.4978; neighbours 4 O at 1.50–1.59 Å
O ×4 at 0.3614 0.6744 0.7923; neighbours 1 P at 1.52 Å, 1 Fe at 1.91 Å
O ×4 at 0.6829 0.0527 0.6077; neighbours 1 P at 1.49 Å, 1 Fe at 1.89 Å
O ×4 at 0.8551 0.2694 0.0937; neighbours 1 P at 1.53 Å, 2 Fe at 1.98–2.01 Å
O ×4 at 0.2601 0.3189 0.1676; neighbours 1 P at 1.51 Å, 1 Fe at 1.94 Å
O ×4 at 0.4731 0.2238 0.3662; neighbours 1 P at 1.49 Å, 1 Fe at 1.86 Å
O ×4 at 0.9830 0.8281 0.7490; neighbours 1 P at 1.53 Å, 2 Fe at 2.13–2.23 Å
O ×4 at 0.4863 0.7930 0.9132; neighbours 1 P at 1.50 Å, 1 Fe at 1.90 Å
O ×4 at 0.6496 0.0200 0.3971; neighbours 1 P at 1.53 Å, 2 Fe at 2.01–2.10 Å
O ×4 at 0.2891 0.1273 0.4943; neighbours 2 P at 1.59 Å
O ×4 at 0.7921 0.5691 0.2115; neighbours 1 P at 1.51 Å, 1 Fe at 1.93 Å
O ×4 at 0.7237 0.9926 0.1094; neighbours 1 P at 1.50 Å, 1 Fe at 1.89 Å
O ×4 at 0.1637 0.1866 0.0729; neighbours 1 P at 1.51 Å, 1 Fe at 1.93 Å
O ×4 at 0.8332 0.2106 0.3850; neighbours 1 P at 1.49 Å, 1 Fe at 1.88 Å
O ×4 at 0.0280 0.0568 0.6112; neighbours 1 P at 1.50 Å, 1 Fe at 1.91 Å
O ×4 at 0.3034 0.6294 0.0366; neighbours 2 P at 1.55 Å
O ×4 at 0.6219 0.5291 0.3724; neighbours 1 P at 1.54 Å, 2 Fe at 2.04–2.13 Å
O ×4 at 0.8795 0.7175 0.6448; neighbours 1 P at 1.52 Å, 2 Fe at 2.06–2.25 Å
O ×4 at 0.5216 0.9211 0.2635; neighbours 1 P at 1.53 Å, 2 Fe at 2.15–2.25 Å
O ×4 at 0.2854 0.3849 0.4608; neighbours 2 P at 1.57–1.59 Å
O ×4 at 0.9035 0.4223 0.8239; neighbours 1 P at 1.52 Å, 1 Fe at 1.95 Å
O ×4 at 0.0285 0.9556 0.0917; neighbours 1 P at 1.50 Å, 1 Fe at 1.93 Å
Volume 374.0 Å³ per formula unit, formation energy -70.13 eV per formula unit

### Fe3P4O16
Space group P2_1/c (No. 14), 46 atoms in the conventional cell
Cell: a = 7.593 Å, b = 4.929 Å, c = 15.221 Å, β = 109.18 °
Fe ×4 at 0.6621 0.8410 0.6985; neighbours 5 O at 1.82–1.87 Å
Fe ×2 at 0.0000 0.0000 0.0000; neighbours 6 O at 1.85–1.99 Å
P ×4 at 0.4290 0.3863 0.6145; neighbours 4 O at 1.52–1.55 Å
P ×4 at 0.0318 0.0324 0.6451; neighbours 4 O at 1.49–1.57 Å
O ×4 at 0.2486 0.3768 0.5331; neighbours 1 P at 1.52 Å, 1 Fe at 1.89 Å
O ×4 at 0.0704 0.8234 0.5828; neighbours 1 P at 1.49 Å, 1 Fe at 1.99 Å
O ×4 at 0.4856 0.8968 0.3771; neighbours 1 P at 1.53 Å, 1 Fe at 1.84 Å
O ×4 at 0.0350 0.6915 0.4026; neighbours 1 P at 1.55 Å, 1 Fe at 1.85 Å
O ×4 at 0.2263 0.4360 0.2238; neighbours 1 P at 1.57 Å, 1 Fe at 1.82 Å
O ×4 at 0.1089 0.4605 0.8073; neighbours 1 P at 1.52 Å, 1 Fe at 1.87 Å
O ×4 at 0.5661 0.9028 0.0998; neighbours 1 P at 1.54 Å, 1 Fe at 1.87 Å
O ×4 at 0.3943 0.0041 0.2031; neighbours 1 P at 1.55 Å, 1 Fe at 1.85 Å
Volume 269.0 Å³ per formula unit, formation energy -43.70 eV per formula unit